# Crystal structures (computed, ±0.05 eV per atom)

CdNdTi2O6F
Space group Ima2 (No. 46), 44 atoms in the conventional cell
Cell: a = 6.949 Å, b = 9.910 Å, c = 7.910 Å
Nd ×4 at 0.2500 0.2236 0.2638; neighbours 2 F at 2.29–2.31 Å, 6 O at 2.37–2.81 Å
Ti ×4 at 0.5000 0.5000 0.0057; neighbours 6 O at 1.90–2.05 Å
Ti ×4 at 0.7500 0.2285 0.2179; neighbours 6 O at 1.81–2.76 Å
Cd ×4 at 0.5000 0.5000 0.4216; neighbours 4 O at 2.25–2.33 Å, 2 F at 2.27 Å
O ×4 at 0.2500 0.4207 0.0093; neighbours 2 Ti at 1.91 Å, 2 Nd at 2.41–2.81 Å
O ×8 at 0.9470 0.1299 0.3350; neighbours 2 Ti at 1.90–1.92 Å, 1 Nd at 2.37 Å
O ×8 at 0.4547 0.6362 0.1969; neighbours 2 Ti at 1.96–2.05 Å, 1 Cd at 2.25 Å, 1 Nd at 2.53 Å
O ×4 at 0.7500 0.3651 0.5219; neighbours 2 Ti at 1.81–2.76 Å, 2 Cd at 2.33 Å
F ×4 at 0.2500 0.3649 0.4960; neighbours 2 Cd at 2.27 Å, 2 Nd at 2.29–2.31 Å
Volume 136.2 Å³ per formula unit, formation energy −33.96 eV per formula unit

---

ZrCoGe
Space group Pnma (No. 62), 12 atoms in the conventional cell
Cell: a = 6.519 Å, b = 3.918 Å, c = 7.232 Å
Zr ×4 at 0.0092 0.7500 0.6964; neighbours 6 Ge at 2.77–3.34 Å, 6 Co at 2.78–3.13 Å, 6 Zr at 3.35–3.92 Å
Co ×4 at 0.1441 0.7500 0.0687; neighbours 4 Ge at 2.39–2.50 Å, 6 Zr at 2.78–3.13 Å, 2 Co at 2.89 Å
Ge ×4 at 0.7754 0.7500 0.1072; neighbours 4 Co at 2.39–2.50 Å, 6 Zr at 2.77–3.34 Å
Volume 46.2 Å³ per formula unit, formation energy −2.42 eV per formula unit

---

CaLa2Mn2Ti2O12
Space group C2 (No. 5), 38 atoms in the conventional cell
Cell: a = 7.521 Å, b = 7.640 Å, c = 7.576 Å, β = 90.04 °
Ca ×2 at 0.5000 0.0031 0.0000; neighbours 12 O at 2.48–2.89 Å
La ×2 at 0.5000 0.5059 0.0000; neighbours 12 O at 2.46–2.90 Å
La ×2 at 0.5000 0.9971 0.5000; neighbours 12 O at 2.54–2.99 Å
Ti ×4 at 0.2503 0.2515 0.7369; neighbours 6 O at 1.84–2.04 Å
Mn ×4 at 0.2501 0.2521 0.2483; neighbours 6 O at 1.87–1.90 Å
O ×4 at 0.2839 0.2532 0.4963; neighbours 1 Ti at 1.84 Å, 1 Mn at 1.90 Å, 2 La at 2.54–2.83 Å
O ×4 at 0.5034 0.2584 0.7930; neighbours 1 Mn at 1.88 Å, 1 Ti at 1.95 Å, 2 La at 2.46–2.99 Å, 1 Ca at 2.50 Å
O ×4 at 0.2708 0.9996 0.7602; neighbours 1 Mn at 1.90 Å, 1 Ti at 1.94 Å, 1 Ca at 2.50 Å, 2 La at 2.62–2.73 Å
O ×4 at 0.2699 0.0065 0.2392; neighbours 1 Mn at 1.88 Å, 1 Ti at 1.96 Å, 1 Ca at 2.51 Å, 2 La at 2.63–2.72 Å
O ×4 at 0.2876 0.7540 0.9959; neighbours 1 Mn at 1.87 Å, 1 Ti at 2.04 Å, 2 La at 2.48–2.90 Å, 2 Ca at 2.48–2.89 Å
O ×4 at 0.5023 0.7452 0.2793; neighbours 1 Mn at 1.88 Å, 1 Ti at 1.90 Å, 2 La at 2.55–2.80 Å, 1 Ca at 2.89 Å
Volume 217.7 Å³ per formula unit, formation energy −57.51 eV per formula unit


# Crystal structures (±3 kJ/mol per atom)

BaMoI4O15
Space group P2_1/c (No. 14), 84 atoms in the conventional cell
Cell: a = 13.074 Å, b = 5.758 Å, c = 19.530 Å, β = 116.40 °
Ba ×4 at 0.2415 0.5176 0.5227; neighbours 11 O at 2.76–3.30 Å
Mo ×4 at 0.2535 0.9046 0.2491; neighbours 6 O at 1.70–2.21 Å
I ×4 at 0.5691 0.4140 0.5927; neighbours 4 O at 1.79–2.43 Å
I ×4 at 0.0621 0.9043 0.5914; neighbours 4 O at 1.79–2.39 Å
I ×4 at 0.3954 0.0231 0.6811; neighbours 3 O at 1.79–1.84 Å
I ×4 at 0.0969 0.4923 0.3118; neighbours 3 O at 1.78–1.85 Å
O ×4 at 0.5700 0.3327 0.5031; neighbours 2 I at 1.82–2.43 Å, 1 Ba at 2.86 Å
O ×4 at 0.6704 0.1676 0.6425; neighbours 1 I at 1.89 Å, 1 Mo at 1.94 Å
O ×4 at 0.4438 0.2661 0.5854; neighbours 1 I at 1.79 Å, 1 Ba at 2.78 Å
O ×4 at 0.1731 0.6674 0.6374; neighbours 1 I at 1.90 Å, 1 Mo at 2.00 Å, 1 Ba at 2.89 Å
O ×4 at 0.0622 0.8247 0.5008; neighbours 2 I at 1.83–2.39 Å, 1 Ba at 2.81 Å
O ×4 at 0.9423 0.7366 0.5830; neighbours 1 I at 1.79 Å, 1 Ba at 2.79 Å
O ×4 at 0.3550 0.9064 0.7534; neighbours 1 I at 1.84 Å, 1 Mo at 2.21 Å
O ×4 at 0.2562 0.1153 0.6097; neighbours 1 I at 1.81 Å, 1 Ba at 2.83 Å
O ×4 at 0.4128 0.7568 0.6406; neighbours 1 I at 1.79 Å, 1 Ba at 2.76 Å
O ×4 at 0.1329 0.6261 0.2394; neighbours 1 I at 1.85 Å, 1 Mo at 2.20 Å
O ×4 at 0.2373 0.4165 0.3835; neighbours 1 I at 1.80 Å, 1 Ba at 2.76 Å
O ×4 at 0.0729 0.7464 0.3547; neighbours 1 I at 1.78 Å, 1 Ba at 3.30 Å
O ×4 at 0.3548 0.0729 0.2399; neighbours 1 Mo at 1.71 Å
O ×4 at 0.1593 0.1000 0.2543; neighbours 1 Mo at 1.70 Å
O ×4 at 0.2584 0.0079 0.4825; neighbours 2 Ba at 2.96–3.07 Å
Volume 329.2 Å³ per formula unit, formation energy -1753 kJ/mol

---

MnPO4
Space group C2/c (No. 15), 72 atoms in the conventional cell
Cell: a = 11.630 Å, b = 11.815 Å, c = 6.688 Å, β = 117.73 °
Mn ×8 at 0.7190 0.6576 0.1322; neighbours 6 O at 1.86–2.25 Å
Mn ×4 at 0.0000 0.7240 0.7500; neighbours 6 O at 1.89–2.29 Å
P ×8 at 0.7308 0.3870 0.1155; neighbours 4 O at 1.51–1.55 Å
P ×4 at 0.0000 0.3000 0.7500; neighbours 4 O at 1.53–1.55 Å
O ×8 at 0.6766 0.5033 0.1148; neighbours 1 P at 1.51 Å, 1 Mn at 1.88 Å
O ×8 at 0.9553 0.2243 0.5369; neighbours 1 P at 1.55 Å, 2 Mn at 1.97–2.29 Å
O ×8 at 0.7229 0.3141 0.3020; neighbours 1 P at 1.55 Å, 2 Mn at 1.95–2.25 Å
O ×8 at 0.1065 0.3777 0.7573; neighbours 1 P at 1.53 Å, 1 Mn at 1.86 Å
O ×8 at 0.1291 0.6098 0.8461; neighbours 1 P at 1.53 Å, 1 Mn at 1.89 Å
O ×8 at 0.1454 0.8310 0.8825; neighbours 1 P at 1.55 Å, 2 Mn at 1.96–2.21 Å
Volume 67.8 Å³ per formula unit, formation energy -1346 kJ/mol

---

Rb2LiDyBr6
Space group Fm-3m (No. 225), 40 atoms in the conventional cell
Cell: a = 10.836 Å
Rb ×8 at 0.7500 0.2500 0.2500; neighbours 12 Br at 3.83 Å
Li ×4 at 0.0000 0.0000 0.0000; neighbours 6 Br at 2.66 Å
Dy ×4 at 0.0000 0.0000 0.5000; neighbours 6 Br at 2.75 Å
Br ×24 at 0.7541 0.0000 0.0000; neighbours 1 Li at 2.66 Å, 1 Dy at 2.75 Å, 4 Rb at 3.83 Å
Volume 318.1 Å³ per formula unit, formation energy -1978 kJ/mol

---

P4S3I2
Space group Pnma (No. 62), 36 atoms in the conventional cell
Cell: a = 9.287 Å, b = 16.168 Å, c = 6.551 Å
P ×8 at 0.9912 0.3531 0.9514; neighbours 1 S at 2.13 Å, 1 P at 2.23 Å, 1 I at 2.47 Å
P ×4 at 0.6260 0.7500 0.2991; neighbours 1 S at 2.10 Å, 2 P at 2.23 Å
P ×4 at 0.7451 0.7500 0.7571; neighbours 3 S at 2.10–2.12 Å
S ×8 at 0.3960 0.1469 0.2522; neighbours 2 P at 2.12 Å
S ×4 at 0.3227 0.7500 0.0434; neighbours 2 P at 2.10 Å
I ×8 at 0.1477 0.9619 0.2261; neighbours 1 P at 2.47 Å
Volume 245.9 Å³ per formula unit, formation energy -140 kJ/mol